## Lowest-energy products of mixtures of solids, 0 K (calculated)

Ac2O3 + Pr2O3: no products of lower energy found
3 CoI2 + 2 Sc = 3 Co + 2 ScI3   -7.68 ± 0.2 eV

3 SnCl4 + 4 Al = 3 Sn + 4 AlCl3   -12.44 ± 0.4 eV
As2S3 + 3 Pb = 2 As + 3 PbS   -2.06 ± 0.3 eV
WCl6 + OsCl4: no products of lower energy found

Zn3N2 + 2 Pr ⟶ 3 Zn + 2 PrN   -570 ± 60 kJ/mol
12 Cr2Te3 + 24 Sm ⟶ 21 Cr + Cr3Te4 + 8 Sm3Te4   -7733 ± 150 kJ/mol
XeF2 + SiF4: no products of lower energy found
HBr + YBr3: no products of lower energy found
BaO + K: no products of lower energy found
K2S + Be: no products of lower energy found

ZrS2 + Sn: no products of lower energy found
3 P2S5 + 10 Bi ⟶ 6 P + 5 Bi2S3   -313 ± 100 kJ/mol
Sb2S3 + CeS2: no products of lower energy found
Ho2Se3 + MnSe: no products of lower energy found
UF6 + ThF4: no products of lower energy found
Tl2S + MnS: no products of lower energy found
IrF3 + CoF2: no products of lower energy found
SrI2 + SbI3: no products of lower energy found

7 Dy2Te3 + 14 Lu -> 14 DyTe + Lu11Te4 + 3 LuTe
Formation energies (eV): Dy2Te3 -8.2651; Lu 0.0000; DyTe -3.1486; Lu11Te4 -11.3345; LuTe -2.6808.
ΔE = 14×(-3.1486) + 1×(-11.3345) + 3×(-2.6808) − 7×(-8.2651) − 14×(0.0000) ≈ -5.60 ± 1.5 eV

CdO + Sr -> Cd + SrO
Formation energies (eV): CdO -2.66; Sr 0.00; Cd 0.00; SrO -6.15.
ΔE = 1×(0.00) + 1×(-6.15) − 1×(-2.66) − 1×(0.00) = -3.49 ± 0.06 eV

Ac2S3 + PtS: no products of lower energy found

CuCl2 + MnCl2: no products of lower energy found
US3 + Y2S3: no products of lower energy found
3 PuSe2 + 4 Ce ⟶ Pu + 4 CeSe + 2 PuSe   -948 ± 50 kJ/mol
HgF2 + FeF3: no products of lower energy found
SiS2 + Pb: no products of lower energy found
SnCl4 + OsCl4: no products of lower energy found